# Reactions of solids, 0 K (computed)

3 ZnSe + 2 GaF3 → 3 ZnF2 + Ga2Se3   31 ± 10 kcal/mol
2 K3N + Ga2O3 → 3 K2O + 2 GaN   -140 ± 10 kcal/mol
3 CdF2 + Y2S3 → 3 CdS + 2 YF3   -153 ± 7 kcal/mol
3 BaSe + 2 LuCl3 → 3 BaCl2 + Lu2Se3   -78 ± 10 kcal/mol
2 K3N + Nd2Te3 → 3 K2Te + 2 NdN   -282 ± 10 kcal/mol
Ca3N2 + 3 CdTe → 3 CaTe + Cd3N2   -37 ± 9 kcal/mol